## Relaxed crystal structures (computed, machine-learned potential, ±1.2 kcal/mol per atom)

Mo8Ga41
Space group R-3 (No. 148), 147 atoms in the conventional cell
Cell: a = 13.893 Å, c = 15.232 Å
Ga ×3 at 0.6667 0.3333 0.3333
Ga ×3 at 0.0000 0.0000 0.5000
Ga ×9 at 0.8333 0.1667 0.6667
Ga ×18 at 0.1322 0.8902 0.5030
Ga ×18 at 0.1149 0.1284 0.6552
Ga ×18 at 0.6410 0.9862 0.4328
Ga ×18 at 0.0030 0.1847 0.7805
Ga ×18 at 0.1886 0.6803 0.5533
Ga ×18 at 0.8426 0.6380 0.3284
Mo ×6 at 0.0000 0.0000 0.7838
Mo ×18 at 0.0161 0.7057 0.5958
Volume 848.7 Å³ per formula unit, formation energy -194 kcal/mol

GaMoN3
Space group P-1 (No. 2), 20 atoms in the conventional cell
Cell: a = 5.514 Å, b = 7.442 Å, c = 7.648 Å, α = 93.71 °, β = 98.36 °, γ = 104.62 °
Ga ×2 at 0.3976 0.7327 0.7819
Ga ×2 at 0.9320 0.6566 0.9751
Mo ×2 at 0.9727 0.9707 0.7184
Mo ×2 at 0.9882 0.6413 0.3756
N ×2 at 0.7509 0.7831 0.8214
N ×2 at 0.8783 0.8270 0.4736
N ×2 at 0.2654 0.9509 0.8137
N ×2 at 0.8310 0.4602 0.1291
N ×2 at 0.1099 0.8023 0.1963
N ×2 at 0.7613 0.3996 0.4581
Volume 74.7 Å³ per formula unit, formation energy 3 kcal/mol

Ga2MoSe2O10
Space group Pnma (No. 62), 60 atoms in the conventional cell
Cell: a = 8.711 Å, b = 5.982 Å, c = 15.021 Å
Ga ×8 at 0.5070 0.4923 0.6460
Mo ×4 at 0.3388 0.2500 0.8361
Se ×4 at 0.2703 0.2500 0.5085
Se ×4 at 0.3048 0.2500 0.1947
O ×8 at 0.6633 0.5277 0.4355
O ×8 at 0.8310 0.4722 0.2371
O ×8 at 0.9246 0.4738 0.6153
O ×4 at 0.4022 0.2500 0.4206
O ×4 at 0.3634 0.7500 0.3929
O ×4 at 0.8959 0.7500 0.7991
O ×4 at 0.5842 0.7500 0.2810
Volume 195.7 Å³ per formula unit, formation energy -568 kcal/mol